Crystal structures (computed, ±0.7 kcal/mol per atom)

CuGaTe2
Space group R3m (No. 160), 12 atoms in the conventional cell
Cell: a = 4.258 Å, c = 20.669 Å
Ga ×3 at 0.3333 0.6667 0.1582; neighbours 4 Te at 2.52–2.72 Å
Cu ×3 at 0.0000 0.0000 0.0083; neighbours 4 Te at 2.52–2.64 Å
Te ×3 at 0.6667 0.3333 0.2141; neighbours 1 Cu at 2.64 Å, 3 Ga at 2.72 Å
Te ×3 at 0.3333 0.6667 0.0362; neighbours 1 Ga at 2.52 Å, 3 Cu at 2.52 Å
Volume 108.2 Å³ per formula unit, formation energy -30 kcal/mol
Same arrangement of atoms: CdHgSe2, AlGaAs2, HgMnS2, ZnSnAs2

CuGaTe2
Space group I-42d (No. 122), 16 atoms in the conventional cell
Cell: a = 6.002 Å, c = 11.936 Å
Ga ×4 at 0.5000 0.5000 0.0000; neighbours 4 Te at 2.62 Å
Cu ×4 at 0.0000 0.0000 0.0000; neighbours 4 Te at 2.57 Å
Te ×8 at 0.7428 0.7500 0.6250; neighbours 2 Cu at 2.57 Å, 2 Ga at 2.62 Å
Volume 107.5 Å³ per formula unit, formation energy -36 kcal/mol
Same arrangement of atoms: MnGeP2, MgSnP2, BeSiP2, CdSnSb2

CuZn2GaTe4
Space group I-42m (No. 121), 16 atoms in the conventional cell
Cell: a = 6.047 Å, c = 12.040 Å
Zn ×4 at 0.0000 0.5000 0.2500; neighbours 4 Te at 2.63 Å
Ga ×2 at 0.0000 0.0000 0.5000; neighbours 4 Te at 2.62 Å
Cu ×2 at 0.0000 0.0000 0.0000; neighbours 4 Te at 2.58 Å
Te ×8 at 0.2473 0.2473 0.1228; neighbours 1 Cu at 2.58 Å, 1 Ga at 2.62 Å, 2 Zn at 2.63 Å
Volume 220.1 Å³ per formula unit, formation energy -91 kcal/mol
Same arrangement of atoms: CuMn2InSe4, Zn2CuInS4, AgCd2InTe4, MnAg2SnTe4